# Relaxed crystal structures (calculated, ±1.2 kcal/mol per atom)

Dy6Ta4Al43
Space group P6_3/mcm (No. 193), 106 atoms in the conventional cell
Cell: a = 11.041 Å, c = 17.724 Å
Dy ×12; neighbours 15 Al at 3.04–3.45 Å, 1 Dy at 3.47 Å, 1 Ta at 3.50 Å
Ta ×2; neighbours 12 Al at 2.69–2.88 Å
Ta ×6; neighbours 10 Al at 2.61–2.75 Å, 2 Dy at 3.50 Å
Al ×12; neighbours 1 Ta at 2.71 Å, 7 Al at 2.73–2.86 Å, 2 Dy at 3.08 Å
Al ×12; neighbours 2 Ta at 2.69 Å, 7 Al at 2.74–2.94 Å, 1 Dy at 3.45 Å
Al ×12; neighbours 6 Al at 2.73–2.85 Å, 4 Dy at 3.11–3.40 Å
Al ×6; neighbours 2 Ta at 2.61 Å, 10 Al at 2.83–2.94 Å
Al ×8; neighbours 9 Al at 2.70–2.84 Å, 3 Dy at 3.24 Å
Al ×12; neighbours 9 Al at 2.73–3.02 Å, 1 Ta at 2.88 Å, 2 Dy at 3.24 Å
Al ×24; neighbours 6 Al at 2.70–2.87 Å, 1 Ta at 2.75 Å, 2 Dy at 3.04–3.32 Å
Volume 935.5 Å³ per formula unit, formation energy −416 kcal/mol
Same arrangement of atoms: Tb6Nb4Al43, Y6Nb4Al43, U6Nb4Al43, Tb6Ta4Al43

TbDyAl4
Space group F-43m (No. 216), 24 atoms in the conventional cell
Cell: a = 7.825 Å
Tb ×4; neighbours 12 Al at 3.24 Å, 4 Dy at 3.39 Å
Dy ×4; neighbours 12 Al at 3.24 Å, 4 Tb at 3.39 Å
Al ×16; neighbours 6 Al at 2.77 Å, 3 Tb at 3.24 Å, 3 Dy at 3.24 Å
Volume 119.8 Å³ per formula unit, formation energy −80 kcal/mol
Same arrangement of atoms: ErMnNi4, CeYRh4, HoZrCo4, YbCu4Cd

Tb3DyAl8
Space group R3m (No. 160), 36 atoms in the conventional cell
Cell: a = 5.538 Å, c = 27.132 Å
Tb ×3; neighbours 12 Al at 3.25 Å, 4 Tb at 3.39 Å
Tb ×3; neighbours 12 Al at 3.25 Å, 1 Dy at 3.39 Å, 3 Tb at 3.39 Å
Tb ×3; neighbours 12 Al at 3.24 Å, 3 Dy at 3.39 Å, 1 Tb at 3.39 Å
Dy ×3; neighbours 12 Al at 3.24 Å, 4 Tb at 3.39 Å
Al ×3; neighbours 6 Al at 2.77 Å, 3 Tb at 3.25 Å, 3 Dy at 3.25 Å
Al ×3; neighbours 6 Al at 2.77 Å, 6 Tb at 3.25 Å
Al ×9; neighbours 6 Al at 2.77 Å, 4 Tb at 3.24 Å, 2 Dy at 3.25 Å
Al ×9; neighbours 6 Al at 2.77 Å, 1 Dy at 3.24 Å, 5 Tb at 3.25 Å
Volume 240.2 Å³ per formula unit, formation energy −160 kcal/mol
Same arrangement of atoms: La3UAl8, CeU3Al8, Ca3GdAl8, Zr3Mo8Ge

Dy6W4Al43
Space group P6_3/mcm (No. 193), 106 atoms in the conventional cell
Cell: a = 10.952 Å, c = 17.614 Å
Dy ×12; neighbours 15 Al at 3.04–3.39 Å, 1 Dy at 3.44 Å, 1 W at 3.49 Å
Al ×24; neighbours 7 Al at 2.69–3.01 Å, 1 W at 2.72 Å, 2 Dy at 3.04–3.29 Å
Al ×12; neighbours 2 W at 2.67 Å, 7 Al at 2.72–2.94 Å, 1 Dy at 3.39 Å
Al ×12; neighbours 9 Al at 2.71–2.99 Å, 1 W at 2.84 Å, 2 Dy at 3.22 Å
Al ×12; neighbours 1 W at 2.68 Å, 7 Al at 2.73–2.82 Å, 2 Dy at 3.06 Å
Al ×12; neighbours 6 Al at 2.71–2.84 Å, 4 Dy at 3.08–3.38 Å
Al ×8; neighbours 9 Al at 2.69–2.82 Å, 3 Dy at 3.22 Å
Al ×6; neighbours 2 W at 2.56 Å, 10 Al at 2.81–2.94 Å
W ×6; neighbours 10 Al at 2.56–2.72 Å, 2 Dy at 3.49 Å
W ×2; neighbours 12 Al at 2.67–2.84 Å
Volume 914.8 Å³ per formula unit, formation energy −367 kcal/mol
Same arrangement of atoms: Nd6Mo4Al43, Tb6Mo4Al43, Y6W4Al43, Er6W4Al43

DyYAl2
Space group Fm-3m (No. 225), 16 atoms in the conventional cell
Cell: a = 7.144 Å
Dy ×4; neighbours 8 Al at 3.09 Å, 6 Y at 3.57 Å
Y ×4; neighbours 8 Al at 3.09 Å, 6 Dy at 3.57 Å
Al ×8; neighbours 4 Dy at 3.09 Å, 4 Y at 3.09 Å
Volume 91.1 Å³ per formula unit, formation energy −43 kcal/mol
Same arrangement of atoms: PrEuAg2, MgTbTl2, Mg2PrDy, MgErTl2

DyZnAl
Space group P6_3mc (No. 186), 6 atoms in the conventional cell
Cell: a = 4.464 Å, c = 7.080 Å
Dy ×2; neighbours 6 Zn at 2.99–3.28 Å, 6 Al at 3.03–3.23 Å, 8 Dy at 3.54–4.46 Å
Al ×2; neighbours 3 Zn at 2.61 Å, 6 Dy at 3.03–3.23 Å
Zn ×2; neighbours 3 Al at 2.61 Å, 6 Dy at 2.99–3.28 Å
Volume 61.1 Å³ per formula unit, formation energy −35 kcal/mol
Same arrangement of atoms: YZnGa, YbCuGe, CeAgGe

---

### Er2Al17
Space group P6_3/mmc (No. 194), 38 atoms in the conventional cell
Cell: a = 9.317 Å, c = 8.996 Å
Er ×2 at 0.0000 0.0000 0.7500; neighbours 18 Al at 3.23–3.61 Å, 2 Er at 4.50 Å
Er ×2 at 0.6667 0.3333 0.2500; neighbours 20 Al at 3.17–3.51 Å
Al ×4 at 0.6667 0.3333 0.8978; neighbours 7 Al at 2.66–2.96 Å, 1 Er at 3.17 Å
Al ×6 at 0.5000 0.0000 0.0000; neighbours 10 Al at 2.69–2.84 Å, 2 Er at 3.51 Å
Al ×12 at 0.3630 0.0353 0.7500; neighbours 8 Al at 2.69–2.88 Å, 2 Er at 3.23–3.30 Å
Al ×12 at 0.8363 0.6727 0.0238; neighbours 9 Al at 2.68–2.96 Å, 3 Er at 3.33–3.61 Å
Volume 338.1 Å³ per formula unit, formation energy −45 kcal/mol
Same arrangement of atoms: Tb2Al17, Be17Ti2, Dy2Al17

---

### ErAl
Space group Pbcm (No. 57), 16 atoms in the conventional cell
Cell: a = 5.769 Å, b = 11.258 Å, c = 5.535 Å
Er ×4 at 0.1573 0.9836 0.2500; neighbours 8 Al at 3.01–3.34 Å, 7 Er at 3.32–3.81 Å
Er ×4 at 0.3949 0.6691 0.2500; neighbours 8 Al at 3.00–3.49 Å, 7 Er at 3.31–3.81 Å
Al ×4 at 0.9267 0.7500 0.0000; neighbours 4 Al at 2.71–2.77 Å, 8 Er at 3.17–3.49 Å
Al ×4 at 0.6550 0.9036 0.2500; neighbours 2 Al at 2.71 Å, 8 Er at 3.00–3.25 Å
Volume 44.9 Å³ per formula unit, formation energy −22 kcal/mol